# Relaxed crystal structures (computed, from a machine-learned potential, ±1.2 kcal/mol per atom)

TbTe
Space group P-6m2 (No. 187), 2 atoms in the conventional cell
Cell: a = 4.062 Å, c = 4.037 Å
Tb ×1 at 0.3333 0.6667 0.5000; neighbours 6 Te at 3.09 Å, 8 Tb at 4.04–4.06 Å
Te ×1 at 0.0000 0.0000 0.0000; neighbours 6 Tb at 3.09 Å
Volume 57.7 Å³ per formula unit, formation energy -71 kcal/mol
Same arrangement of atoms: LuTe, WC

---

FeNiAs4
Space group P2/m (No. 10), 6 atoms in the conventional cell
Cell: a = 5.128 Å, b = 3.076 Å, c = 5.899 Å, β = 90.01 °
Fe ×1 at 0.5000 0.5000 0.0000; neighbours 6 As at 2.33–2.36 Å, 2 Fe at 3.08 Å
Ni ×1 at 0.0000 0.0000 0.5000; neighbours 6 As at 2.37–2.39 Å, 2 Ni at 3.08 Å
As ×2 at 0.3192 0.5000 0.6375; neighbours 1 Fe at 2.33 Å, 2 Ni at 2.39 Å, 1 As at 2.46 Å
As ×2 at 0.8152 0.0000 0.8679; neighbours 2 Fe at 2.36 Å, 1 Ni at 2.37 Å, 1 As at 2.45 Å
Volume 93.1 Å³ per formula unit, formation energy -41 kcal/mol

---

Li5Co2MnO8
Space group P2/m (No. 10), 16 atoms in the conventional cell
Cell: a = 4.970 Å, b = 2.800 Å, c = 9.506 Å, β = 101.28 °
Li ×2 at 0.7465 0.0000 0.2626; neighbours 6 O at 1.92–2.22 Å
Li ×1 at 0.0000 0.5000 0.5000; neighbours 6 O at 2.14–2.17 Å
Li ×1 at 0.5000 0.5000 0.0000; neighbours 6 O at 2.04–2.09 Å
Li ×1 at 0.5000 0.0000 0.5000; neighbours 6 O at 2.03 Å
Mn ×1 at 0.0000 0.0000 0.0000; neighbours 6 O at 1.89 Å, 2 Mn at 2.80 Å
Co ×2 at 0.2570 0.5000 0.2560; neighbours 6 O at 1.79–2.04 Å
O ×2 at 0.1354 0.0000 0.3588; neighbours 2 Co at 1.87 Å, 4 Li at 1.97–2.14 Å
O ×2 at 0.4026 0.5000 0.6376; neighbours 1 Co at 1.79 Å, 5 Li at 1.92–2.17 Å
O ×2 at 0.6550 0.0000 0.8735; neighbours 1 Mn at 1.89 Å, 2 Co at 1.97 Å, 3 Li at 2.09–2.16 Å
O ×2 at 0.8928 0.5000 0.1127; neighbours 2 Mn at 1.90 Å, 3 Li at 2.04–2.22 Å, 1 Co at 2.04 Å
Volume 129.8 Å³ per formula unit, formation energy -674 kcal/mol